Crystal structures (calculated, ±0.03 eV/atom)

LiCrP2O7
Space group C2/c (No. 15), 88 atoms in the conventional cell
Cell: a = 8.210 Å, b = 13.311 Å, c = 10.253 Å, β = 95.32 °
Li ×8; neighbours 4 O at 1.84–2.34 Å
Cr ×8; neighbours 5 O at 1.86–2.04 Å
P ×8; neighbours 4 O at 1.46–1.60 Å
P ×8; neighbours 4 O at 1.46–1.64 Å
O ×8; neighbours 1 P at 1.60 Å, 2 Cr at 1.99–2.04 Å, 1 Li at 2.34 Å
O ×8; neighbours 1 P at 1.46 Å, 1 Li at 1.87 Å
O ×8; neighbours 1 P at 1.46 Å, 1 Li at 1.84 Å
O ×8; neighbours 1 P at 1.51 Å, 1 Cr at 1.86 Å
O ×8; neighbours 1 P at 1.54 Å, 1 Cr at 1.90 Å
O ×8; neighbours 1 P at 1.55 Å, 1 Cr at 1.96 Å, 1 Li at 2.08 Å
O ×8; neighbours 2 P at 1.60–1.64 Å
Volume 139.5 Å³ per formula unit, formation energy -2.352 eV/atom

LiCrP2O7
Space group P2_1/c (No. 14), 44 atoms in the conventional cell
Cell: a = 6.867 Å, b = 8.072 Å, c = 9.558 Å, β = 111.23 °
Li ×4; neighbours 4 O at 1.91–2.05 Å
Cr ×4; neighbours 6 O at 1.96–1.99 Å
P ×4; neighbours 4 O at 1.50–1.60 Å
P ×4; neighbours 4 O at 1.51–1.59 Å
O ×4; neighbours 1 P at 1.52 Å, 1 Li at 1.97 Å, 1 Cr at 1.97 Å
O ×4; neighbours 1 P at 1.50 Å, 1 Cr at 1.96 Å
O ×4; neighbours 2 P at 1.59 Å
O ×4; neighbours 1 P at 1.52 Å, 1 Li at 1.91 Å, 1 Cr at 1.99 Å
O ×4; neighbours 1 P at 1.51 Å, 1 Cr at 1.97 Å, 1 Li at 2.05 Å
O ×4; neighbours 1 P at 1.51 Å, 1 Li at 1.96 Å, 1 Cr at 1.98 Å
O ×4; neighbours 1 P at 1.51 Å, 1 Cr at 1.96 Å
Volume 123.5 Å³ per formula unit, formation energy -2.552 eV/atom

LiCrP4O13
Space group P1 (No. 1), 38 atoms in the conventional cell
Cell: a = 4.942 Å, b = 7.696 Å, c = 12.868 Å, α = 96.90 °, β = 99.25 °, γ = 97.80 °
Li ×1; neighbours 4 O at 1.92–1.96 Å
Li ×1; neighbours 5 O at 1.87–2.46 Å
Cr ×1; neighbours 6 O at 1.77–1.96 Å
Cr ×1; neighbours 6 O at 1.82–1.92 Å
P ×1; neighbours 4 O at 1.45–1.59 Å
P ×1; neighbours 4 O at 1.46–1.59 Å
P ×1; neighbours 4 O at 1.50–1.59 Å
P ×1; neighbours 4 O at 1.46–1.60 Å
P ×1; neighbours 4 O at 1.46–1.58 Å
P ×1; neighbours 4 O at 1.51–1.61 Å
P ×1; neighbours 4 O at 1.45–1.59 Å
P ×1; neighbours 4 O at 1.46–1.59 Å
O ×1; neighbours 1 P at 1.53 Å, 1 Cr at 1.88 Å, 1 Li at 2.46 Å
O ×1; neighbours 1 P at 1.52 Å, 1 Cr at 1.92 Å, 1 Li at 2.32 Å
O ×1; neighbours 1 P at 1.53 Å, 1 Cr at 1.88 Å
O ×1; neighbours 2 P at 1.59–1.61 Å
O ×1; neighbours 2 P at 1.58–1.60 Å
O ×1; neighbours 1 P at 1.52 Å, 1 Li at 2.10 Å
O ×1; neighbours 1 P at 1.55 Å, 1 Cr at 1.82 Å
O ×1; neighbours 1 P at 1.50 Å, 1 Cr at 1.96 Å
O ×1; neighbours 1 P at 1.46 Å, 1 Li at 1.96 Å
O ×1; neighbours 1 P at 1.46 Å, 1 Li at 1.87 Å
O ×1; neighbours 1 P at 1.52 Å, 1 Cr at 1.90 Å
O ×1; neighbours 1 P at 1.46 Å, 1 Li at 1.93 Å
O ×1; neighbours 1 P at 1.53 Å, 1 Cr at 1.86 Å
O ×1; neighbours 1 P at 1.52 Å, 1 Cr at 1.86 Å
O ×1; neighbours 2 P at 1.58 Å
O ×1; neighbours 2 P at 1.59 Å
O ×1; neighbours 1 P at 1.53 Å, 1 Cr at 1.86 Å
O ×1; neighbours 2 P at 1.59 Å
O ×1; neighbours 1 P at 1.45 Å, 1 Li at 1.92 Å
O ×1; neighbours 1 P at 1.55 Å, 1 Cr at 1.84 Å
O ×1; neighbours 1 P at 1.45 Å, 1 Li at 1.88 Å
O ×1; neighbours 1 P at 1.46 Å, 1 Li at 1.92 Å
O ×1; neighbours 1 P at 1.51 Å, 1 Cr at 1.92 Å
O ×1; neighbours 1 P at 1.58 Å, 1 Cr at 1.77 Å
O ×1; neighbours 1 P at 1.55 Å
O ×1; neighbours 2 P at 1.59 Å
Volume 236.8 Å³ per formula unit, formation energy -2.209 eV/atom

LiCrP2O8
Space group P2_12_12_1 (No. 19), 48 atoms in the conventional cell
Cell: a = 5.005 Å, b = 9.945 Å, c = 10.836 Å
Li ×4; neighbours 3 O at 1.86–2.01 Å
Cr ×4; neighbours 6 O at 1.56–2.02 Å
P ×4; neighbours 4 O at 1.48–1.60 Å
P ×4; neighbours 4 O at 1.49–1.60 Å
O ×4; neighbours 1 P at 1.52 Å, 1 Cr at 1.90 Å
O ×4; neighbours 1 P at 1.54 Å, 1 Cr at 1.90 Å
O ×4; neighbours 1 P at 1.49 Å, 2 Li at 1.86–1.96 Å
O ×4; neighbours 1 P at 1.48 Å, 1 Cr at 1.99 Å
O ×4; neighbours 2 P at 1.60 Å
O ×4; neighbours 1 Cr at 1.56 Å
O ×4; neighbours 1 P at 1.52 Å, 1 Cr at 1.90 Å
O ×4; neighbours 1 P at 1.53 Å, 1 Li at 2.01 Å, 1 Cr at 2.02 Å
Volume 134.8 Å³ per formula unit, formation energy -2.288 eV/atom

* * *

Li3Cr2P3O12 polymorphs (±3 kcal/mol)

1) C2/c, 217.9 Å³ per formula unit, relative energy 8.0 kcal/mol; a = 14.600 Å, b = 8.543 Å, c = 8.382 Å, β = 123.5 °
   Li: 4 to 6 O at 1.93–2.48 Å
   Cr: 6 O at 1.91–2.00 Å
   P: 4 O at 1.50–1.55 Å
   O: 1 P at 1.50–1.55 Å, 1 Cr at 1.91–2.00 Å, 0 to 2 Li at 1.93–2.48 Å
2) P2_1/c, 208.1 Å³ per formula unit, relative energy 0.0 kcal/mol; a = 8.282 Å, b = 8.567 Å, c = 14.302 Å, β = 124.9 °
   Li: 4 to 5 O at 1.90–2.43 Å
   Cr: 6 O at 1.89–2.03 Å
   P: 4 O at 1.50–1.56 Å
   O: 1 P at 1.50–1.56 Å, 1 Cr at 1.89–2.03 Å, 0 to 2 Li at 1.90–2.43 Å
3) Ia-3d, 190.5 Å³ per formula unit, relative energy 8.0 kcal/mol; a = 11.508 Å
   Li: 8 O at 2.26–2.39 Å
   Cr: 6 O at 1.96 Å
   P: 4 O at 1.54 Å
   O: 1 P at 1.54 Å, 1 Cr at 1.96 Å, 2 Li at 2.26–2.39 Å
4) R-3, 217.0 Å³ per formula unit, relative energy 0.0 kcal/mol; a = 8.247 Å, c = 22.102 Å
   Li: 4 O at 1.91–2.13 Å
   Cr: 6 O at 1.93–2.01 Å
   P: 4 O at 1.49–1.57 Å
   O: 1 P at 1.49–1.57 Å, 0 to 2 Li at 1.91–2.13 Å, 1 Cr at 1.93–2.01 Å
5) P2/c, 214.4 Å³ per formula unit, relative energy 15.8 kcal/mol; a = 8.323 Å, b = 8.554 Å, c = 12.053 Å, β = 92.2 °
   Li: 4 to 6 O at 2.05–2.36 Å
   Cr: 6 O at 1.91–2.01 Å
   P: 4 O at 1.50–1.56 Å
   O: 1 P at 1.50–1.56 Å, 1 Cr at 1.91–2.01 Å, 0 to 3 Li at 2.05–2.36 Å
6) P-1, 213.4 Å³ per formula unit, relative energy 5.9 kcal/mol; a = 8.383 Å, b = 8.393 Å, c = 8.413 Å, α = 118.9 °, β = 90.5 °, γ = 119.4 °
   Li: 4 to 5 O at 1.92–2.22 Å
   Cr: 6 O at 1.92–2.01 Å
   P: 4 O at 1.49–1.56 Å
   O: 1 P at 1.49–1.56 Å, 1 Cr at 1.92–2.01 Å, 0 to 2 Li at 1.92–2.22 Å

* * *

Li4CrP2O8 polymorphs (±2 kcal/mol)

a) P-1, 152.8 Å³ per formula unit, energy above the lowest 0.0 kcal/mol
   Li: 4 to 5 O at 1.90–2.36 Å
   Cr: 4 O at 2.01–2.03 Å
   P: 4 O at 1.52–1.56 Å
   O: 1 P at 1.52–1.56 Å, 1 to 3 Li at 1.90–2.36 Å, 0 to 1 Cr at 2.01–2.03 Å

b) P2_1/c, 164.8 Å³ per formula unit, energy above the lowest 1.5 kcal/mol
   Li: 4 O at 1.84–2.07 Å
   Cr: 4 O at 2.02–2.06 Å
   P: 4 O at 1.53–1.55 Å
   O: 1 P at 1.53–1.55 Å, 1 to 3 Li at 1.84–2.07 Å, 0 to 1 Cr at 2.02–2.06 Å

* * *

Crystal structures (±0.7 kcal/mol per atom)

LiCrPO5
Space group Pna2_1 (No. 33), 32 atoms in the conventional cell
Cell: a = 8.714 Å, b = 6.153 Å, c = 6.317 Å
Li ×4 at 0.7545 0.0072 0.5092; neighbours 5 O at 1.96–2.31 Å
Cr ×4 at 0.5524 0.2518 0.7524; neighbours 5 O at 1.65–1.96 Å
P ×4 at 0.0060 0.7495 0.7527; neighbours 4 O at 1.53 Å
O ×4 at 0.9035 0.7396 0.9482; neighbours 1 P at 1.53 Å, 1 Cr at 1.96 Å, 1 Li at 2.02 Å
O ×4 at 0.3636 0.2551 0.7490; neighbours 1 Cr at 1.65 Å, 1 Li at 2.31 Å
O ×4 at 0.6104 0.9517 0.7425; neighbours 1 P at 1.54 Å, 1 Cr at 1.92 Å, 1 Li at 1.97 Å
O ×4 at 0.6123 0.5511 0.7632; neighbours 1 P at 1.54 Å, 1 Cr at 1.91 Å, 1 Li at 1.96 Å
O ×4 at 0.4043 0.7374 0.5566; neighbours 1 P at 1.53 Å, 1 Cr at 1.96 Å, 1 Li at 2.01 Å
Volume 84.7 Å³ per formula unit, formation energy −430 kcal/mol

LiCr2P3O13
Space group P-1 (No. 2), 38 atoms in the conventional cell
Cell: a = 6.153 Å, b = 7.330 Å, c = 10.600 Å, α = 75.96 °, β = 85.19 °, γ = 78.38 °
Li ×2 at 0.2187 0.5801 0.7948; neighbours 4 O at 2.03–2.12 Å
Cr ×2 at 0.2060 0.1986 0.0930; neighbours 6 O at 1.57–1.97 Å
Cr ×2 at 0.2486 0.2036 0.5923; neighbours 6 O at 1.56–2.11 Å
P ×2 at 0.1209 0.4732 0.3098; neighbours 4 O at 1.51–1.60 Å
P ×2 at 0.2497 0.8042 0.3389; neighbours 4 O at 1.49–1.61 Å
P ×2 at 0.2718 0.9313 0.8889; neighbours 4 O at 1.52–1.54 Å
O ×2 at 0.1169 0.3889 0.1933; neighbours 1 P at 1.51 Å, 1 Cr at 1.92 Å, 1 Li at 2.03 Å
O ×2 at 0.1195 0.4602 0.6525; neighbours 1 P at 1.51 Å, 1 Li at 2.11 Å, 1 Cr at 2.11 Å
O ×2 at 0.0581 0.7825 0.4388; neighbours 1 P at 1.52 Å, 1 Cr at 1.92 Å
O ×2 at 0.2254 0.1135 0.7817; neighbours 1 P at 1.52 Å, 1 Cr at 1.96 Å
O ×2 at 0.2659 0.3433 0.4163; neighbours 1 P at 1.51 Å, 1 Cr at 1.90 Å
O ×2 at 0.1107 0.7944 0.8894; neighbours 1 P at 1.54 Å, 1 Cr at 1.93 Å, 1 Li at 2.04 Å
O ×2 at 0.2373 0.6543 0.2525; neighbours 2 P at 1.60 Å
O ×2 at 0.2116 0.3473 0.9584; neighbours 1 Cr at 1.57 Å, 1 Li at 2.12 Å
O ×2 at 0.2579 0.9836 0.0210; neighbours 1 P at 1.53 Å, 1 Cr at 1.87 Å
O ×2 at 0.2242 0.0029 0.2577; neighbours 1 P at 1.49 Å, 1 Cr at 1.97 Å
O ×2 at 0.5041 0.1977 0.1285; neighbours 1 P at 1.53 Å, 1 Cr at 1.90 Å
O ×2 at 0.3233 0.9949 0.5755; neighbours 1 Cr at 1.56 Å
O ×2 at 0.5286 0.2689 0.5976; neighbours 1 P at 1.51 Å, 1 Cr at 1.89 Å
Volume 227.0 Å³ per formula unit, formation energy −958 kcal/mol

LiCr2P2O9
Space group Pnma (No. 62), 56 atoms in the conventional cell
Cell: a = 13.631 Å, b = 6.211 Å, c = 7.396 Å
Li ×4 at 0.7693 0.2500 0.9401; neighbours 5 O at 2.02–2.30 Å
Cr ×4 at 0.8801 0.2500 0.3510; neighbours 6 O at 1.78–1.98 Å
Cr ×4 at 0.0000 0.0000 0.0000; neighbours 6 O at 1.95–2.01 Å
P ×4 at 0.9347 0.7500 0.3520; neighbours 4 O at 1.50–1.56 Å
P ×4 at 0.6925 0.2500 0.3861; neighbours 4 O at 1.53–1.55 Å
O ×8 at 0.3693 0.5444 0.6009; neighbours 1 P at 1.53 Å, 1 Cr at 1.95 Å, 1 Li at 2.30 Å
O ×4 at 0.4826 0.7500 0.3394; neighbours 1 P at 1.56 Å, 2 Cr at 1.97 Å
O ×4 at 0.9497 0.2500 0.1467; neighbours 3 Cr at 1.78–2.01 Å
O ×4 at 0.7557 0.2500 0.2117; neighbours 1 P at 1.55 Å, 1 Cr at 1.98 Å, 1 Li at 2.02 Å
O ×8 at 0.3673 0.9422 0.1344; neighbours 1 P at 1.51 Å, 1 Cr at 1.92 Å, 1 Li at 2.28 Å
O ×4 at 0.9829 0.2500 0.5127; neighbours 1 P at 1.50 Å, 1 Cr at 1.84 Å
O ×4 at 0.7253 0.7500 0.0287; neighbours 1 P at 1.54 Å, 1 Cr at 1.95 Å
Volume 156.5 Å³ per formula unit, formation energy −775 kcal/mol

Li3CrP2O8
Space group C2/c (No. 15), 56 atoms in the conventional cell
Cell: a = 8.999 Å, b = 4.642 Å, c = 12.912 Å, β = 98.18 °
Li ×8 at 0.3319 0.9639 0.3484; neighbours 5 O at 1.99–2.35 Å
Li ×4 at 0.5000 0.5565 0.7500; neighbours 4 O at 1.98–2.01 Å
Cr ×4 at 0.0000 0.0000 0.0000; neighbours 6 O at 1.93–2.05 Å
P ×8 at 0.3402 0.0237 0.6127; neighbours 4 O at 1.52–1.56 Å
O ×8 at 0.3401 0.8445 0.7114; neighbours 1 P at 1.52 Å, 3 Li at 1.98–2.17 Å
O ×8 at 0.0466 0.7806 0.8702; neighbours 1 P at 1.56 Å, 2 Li at 2.01–2.22 Å, 1 Cr at 2.05 Å
O ×8 at 0.3862 0.1626 0.0258; neighbours 1 P at 1.52 Å, 1 Cr at 1.93 Å, 1 Li at 2.35 Å
O ×8 at 0.3181 0.3470 0.4162; neighbours 1 P at 1.54 Å, 1 Cr at 1.96 Å, 1 Li at 1.99 Å
Volume 133.5 Å³ per formula unit, formation energy −838 kcal/mol

Li3Cr4P6O24
Space group P1 (No. 1), 74 atoms in the conventional cell
Cell: a = 8.188 Å, b = 8.449 Å, c = 11.636 Å, α = 90.69 °, β = 90.37 °, γ = 90.11 °
Li: neighbours 4 to 5 O at 1.87–2.35 Å
Cr: neighbours 6 O at 1.79–2.03 Å
P: neighbours 4 O at 1.49–1.56 Å
O: neighbours 1 P at 1.49–1.56 Å, 0 to 2 Li at 1.87–2.35 Å, 1 Cr at 1.79–2.03 Å
Volume 402.4 Å³ per formula unit, formation energy −2032 kcal/mol

Li3CrP2O8
Space group P2_1/c (No. 14), 28 atoms in the conventional cell
Cell: a = 4.817 Å, b = 8.598 Å, c = 7.663 Å, β = 124.37 °
Li ×4 at 0.3240 0.1381 0.3112; neighbours 5 O at 1.96–2.26 Å
Li ×2 at 0.0000 0.5000 0.0000; neighbours 4 O at 1.90–2.00 Å
Cr ×2 at 0.5000 0.0000 0.0000; neighbours 6 O at 1.97–2.03 Å
P ×4 at 0.1950 0.6823 0.7220; neighbours 4 O at 1.50–1.55 Å
O ×4 at 0.2566 0.5979 0.9122; neighbours 1 P at 1.50 Å, 3 Li at 1.90–2.26 Å
O ×4 at 0.1804 0.6396 0.2508; neighbours 1 P at 1.55 Å, 2 Li at 2.00–2.20 Å, 1 Cr at 2.03 Å
O ×4 at 0.5201 0.3556 0.3077; neighbours 1 P at 1.55 Å, 1 Cr at 1.97 Å, 1 Li at 2.10 Å
O ×4 at 0.1471 0.1341 0.9782; neighbours 1 P at 1.54 Å, 1 Cr at 1.98 Å, 1 Li at 2.19 Å
Volume 131.0 Å³ per formula unit, formation energy −838 kcal/mol